## Crystal structures (computed, from a machine-learned potential, ±0.03 eV per atom)

### NdZr9O20
Space group P1 (No. 1), 30 atoms in the conventional cell
Cell: a = 6.312 Å, b = 7.268 Å, c = 8.063 Å, α = 77.17 °, β = 75.22 °, γ = 72.45 °
Nd ×1; neighbours 8 O at 2.19–2.40 Å
Zr ×1; neighbours 8 O at 2.06–2.39 Å
Zr ×1; neighbours 8 O at 2.07–2.39 Å
Zr ×1; neighbours 8 O at 2.06–2.40 Å
Zr ×1; neighbours 8 O at 2.08–2.38 Å
Zr ×1; neighbours 8 O at 2.06–2.38 Å
Zr ×1; neighbours 8 O at 2.09–2.37 Å
Zr ×1; neighbours 8 O at 2.09–2.38 Å
Zr ×1; neighbours 8 O at 2.08–2.41 Å
Zr ×1; neighbours 8 O at 2.08–2.38 Å
O ×1; neighbours 4 Zr at 2.08–2.37 Å
O ×1; neighbours 4 Zr at 2.08–2.34 Å
O ×1; neighbours 4 Zr at 2.07–2.40 Å
O ×1; neighbours 4 Zr at 2.08–2.39 Å
O ×1; neighbours 4 Zr at 2.06–2.38 Å
O ×1; neighbours 4 Zr at 2.08–2.41 Å
O ×1; neighbours 3 Zr at 2.09–2.36 Å, 1 Nd at 2.40 Å
O ×1; neighbours 4 Zr at 2.06–2.38 Å
O ×1; neighbours 4 Zr at 2.06–2.37 Å
O ×1; neighbours 4 Zr at 2.08–2.38 Å
O ×1; neighbours 3 Zr at 2.10–2.34 Å, 1 Nd at 2.39 Å
O ×1; neighbours 3 Zr at 2.09–2.36 Å, 1 Nd at 2.19 Å
O ×1; neighbours 3 Zr at 2.09–2.34 Å, 1 Nd at 2.20 Å
O ×1; neighbours 3 Zr at 2.10–2.36 Å, 1 Nd at 2.39 Å
O ×1; neighbours 4 Zr at 2.08–2.39 Å
O ×1; neighbours 3 Zr at 2.09–2.31 Å, 1 Nd at 2.21 Å
O ×1; neighbours 4 Zr at 2.08–2.38 Å
O ×1; neighbours 4 Zr at 2.09–2.37 Å
O ×1; neighbours 3 Zr at 2.09–2.32 Å, 1 Nd at 2.21 Å
O ×1; neighbours 3 Zr at 2.10–2.36 Å, 1 Nd at 2.40 Å
Volume 336.7 Å³ per formula unit, formation energy −110.66 eV per formula unit

### CsRb2SbF6
Space group Fm-3m (No. 225), 40 atoms in the conventional cell
Cell: a = 9.841 Å
Cs ×4; neighbours 6 F at 2.75 Å
Rb ×8; neighbours 12 F at 3.49 Å
Sb ×4; neighbours 6 F at 2.17 Å
F ×24; neighbours 1 Sb at 2.17 Å, 1 Cs at 2.75 Å, 4 Rb at 3.49 Å
Volume 238.3 Å³ per formula unit, formation energy −26.22 eV per formula unit
Same arrangement of atoms: Ba2ErRuO6, Ba2HoTaO6, NaBa2IO6, Rb2NaIrF6

### Na3CaAl3Si3CO15
Space group P1 (No. 1), 52 atoms in the conventional cell
Cell: a = 5.705 Å, b = 11.310 Å, c = 11.399 Å, α = 68.91 °, β = 89.81 °, γ = 89.59 °
Na ×1; neighbours 5 O at 2.31–2.53 Å
Na ×1; neighbours 5 O at 2.29–2.48 Å
Na ×1; neighbours 7 O at 2.24–2.82 Å
Na ×1; neighbours 7 O at 2.29–2.88 Å
Na ×1; neighbours 5 O at 2.23–2.50 Å
Na ×1; neighbours 5 O at 2.23–2.61 Å
Ca ×1; neighbours 5 O at 2.23–2.42 Å
Ca ×1; neighbours 7 O at 2.29–2.79 Å
Al ×1; neighbours 4 O at 1.69–1.81 Å
Al ×1; neighbours 4 O at 1.72–1.81 Å
Al ×1; neighbours 4 O at 1.71–1.85 Å
Al ×1; neighbours 4 O at 1.70–1.82 Å
Al ×1; neighbours 4 O at 1.70–1.82 Å
Al ×1; neighbours 4 O at 1.71–1.82 Å
Si ×1; neighbours 4 O at 1.59–1.67 Å
Si ×1; neighbours 4 O at 1.58–1.68 Å
Si ×1; neighbours 4 O at 1.59–1.66 Å
Si ×1; neighbours 4 O at 1.59–1.66 Å
Si ×1; neighbours 4 O at 1.57–1.70 Å
Si ×1; neighbours 4 O at 1.58–1.68 Å
C ×1; neighbours 3 O at 1.27–1.30 Å
C ×1; neighbours 3 O at 1.28–1.30 Å
O ×1; neighbours 1 C at 1.30 Å, 2 Na at 2.23–2.31 Å, 1 Ca at 2.41 Å
O ×1; neighbours 1 C at 1.27 Å, 2 Na at 2.32–2.41 Å, 1 Ca at 2.37 Å
O ×1; neighbours 1 Si at 1.64 Å, 1 Al at 1.78 Å, 1 Na at 2.33 Å
O ×1; neighbours 1 Si at 1.68 Å, 1 Al at 1.82 Å, 1 Ca at 2.30 Å, 1 Na at 2.61 Å
O ×1; neighbours 1 Si at 1.58 Å, 1 Al at 1.72 Å
O ×1; neighbours 1 Si at 1.59 Å, 1 Al at 1.70 Å
O ×1; neighbours 1 Si at 1.61 Å, 1 Al at 1.73 Å, 1 Na at 2.29 Å
O ×1; neighbours 1 Si at 1.64 Å, 1 Al at 1.79 Å, 2 Na at 2.25–2.82 Å
O ×1; neighbours 1 Si at 1.70 Å, 1 Al at 1.85 Å, 2 Na at 2.30–2.82 Å, 1 Ca at 2.42 Å
O ×1; neighbours 1 Si at 1.60 Å, 1 Al at 1.73 Å, 1 Na at 2.34 Å
O ×1; neighbours 1 Si at 1.66 Å, 1 Al at 1.82 Å, 2 Na at 2.44–2.53 Å
O ×1; neighbours 1 Si at 1.66 Å, 1 Al at 1.82 Å, 2 Na at 2.45–2.50 Å
O ×1; neighbours 1 C at 1.28 Å, 1 Ca at 2.23 Å, 1 Na at 2.36 Å
O ×1; neighbours 1 Si at 1.59 Å, 1 Al at 1.71 Å
O ×1; neighbours 1 Si at 1.57 Å, 1 Al at 1.69 Å
O ×1; neighbours 1 Si at 1.58 Å, 1 Al at 1.71 Å
O ×1; neighbours 1 Si at 1.59 Å, 1 Al at 1.70 Å
O ×1; neighbours 1 C at 1.29 Å, 1 Ca at 2.29 Å, 1 Na at 2.35 Å
O ×1; neighbours 1 Si at 1.66 Å, 1 Al at 1.81 Å, 2 Na at 2.45–2.50 Å
O ×1; neighbours 1 Si at 1.66 Å, 1 Al at 1.81 Å, 2 Na at 2.48 Å
O ×1; neighbours 1 Si at 1.59 Å, 1 Al at 1.73 Å, 1 Na at 2.50 Å
O ×1; neighbours 1 Si at 1.68 Å, 1 Al at 1.82 Å, 2 Na at 2.24–2.88 Å, 1 Ca at 2.41 Å
O ×1; neighbours 1 Si at 1.63 Å, 1 Al at 1.78 Å, 2 Na at 2.29–2.82 Å
O ×1; neighbours 1 Si at 1.61 Å, 1 Al at 1.72 Å, 1 Na at 2.36 Å
O ×1; neighbours 1 Si at 1.61 Å, 1 Al at 1.72 Å, 1 Ca at 2.73 Å
O ×1; neighbours 1 Si at 1.60 Å, 1 Al at 1.74 Å, 1 Ca at 2.79 Å
O ×1; neighbours 1 Si at 1.67 Å, 1 Al at 1.81 Å, 1 Ca at 2.34 Å, 1 Na at 2.41 Å
O ×1; neighbours 1 Si at 1.63 Å, 1 Al at 1.76 Å, 1 Na at 2.26 Å
O ×1; neighbours 1 C at 1.28 Å, 2 Na at 2.30–2.38 Å, 1 Ca at 2.43 Å
O ×1; neighbours 1 C at 1.30 Å, 2 Na at 2.23–2.29 Å, 1 Ca at 2.34 Å
Volume 343.1 Å³ per formula unit, formation energy −74.43 eV per formula unit